Relaxed crystal structures (computed, ±0.03 eV/atom)

SmCl3O3
Space group P-1 (No. 2), 28 atoms in the conventional cell
Cell: a = 3.852 Å, b = 8.269 Å, c = 19.472 Å, α = 94.52 °, β = 93.17 °, γ = 90.27 °
Sm ×2 at 0.2499 0.2504 0.0031; neighbours 2 O at 2.28 Å, 8 Cl at 2.84–3.48 Å
Sm ×2 at 0.7504 0.7496 0.4969; neighbours 2 O at 2.28 Å, 8 Cl at 2.84–3.48 Å
Cl ×2 at 0.2698 0.9570 0.5699; neighbours 3 Sm at 2.84–2.88 Å
Cl ×2 at 0.7305 0.0430 0.9301; neighbours 3 Sm at 2.84–2.89 Å
Cl ×2 at 0.7294 0.4312 0.4304; neighbours 3 Sm at 2.84–2.88 Å
Cl ×2 at 0.2702 0.5688 0.0696; neighbours 3 Sm at 2.84–2.88 Å
Cl ×2 at 0.7913 0.2808 0.6527; neighbours 1 O at 1.67 Å, 2 Sm at 3.48 Å
Cl ×2 at 0.2086 0.7192 0.8473; neighbours 1 O at 1.67 Å, 2 Sm at 3.48 Å
O ×2 at 0.1516 0.2431 0.8052; neighbours 1 O at 1.21 Å
O ×2 at 0.8507 0.7569 0.6952; neighbours 1 O at 1.21 Å
O ×2 at 0.6902 0.8675 0.2222; neighbours 1 O at 1.21 Å
O ×2 at 0.3032 0.1306 0.2779; neighbours 1 O at 1.21 Å
O ×2 at 0.7682 0.2632 0.5664; neighbours 1 Cl at 1.67 Å, 2 Sm at 2.28 Å
O ×2 at 0.2317 0.7368 0.9336; neighbours 1 Cl at 1.67 Å, 2 Sm at 2.28 Å
Volume 154.3 Å³ per formula unit, formation energy -1.484 eV/atom

---

SmClO2
Space group P-1 (No. 2), 8 atoms in the conventional cell
Cell: a = 3.883 Å, b = 5.995 Å, c = 6.712 Å, α = 105.57 °, β = 93.81 °, γ = 95.85 °
Sm ×2 at 0.7111 0.8891 0.1910; neighbours 5 O at 2.26–2.49 Å, 3 Cl at 2.81–2.88 Å
Cl ×2 at 0.7876 0.2609 0.5569; neighbours 3 Sm at 2.81–2.88 Å
O ×2 at 0.3509 0.5317 0.9669; neighbours 1 O at 1.34 Å, 2 Sm at 2.44–2.49 Å
O ×2 at 0.2268 0.0546 0.1268; neighbours 3 Sm at 2.26–2.28 Å
Volume 74.5 Å³ per formula unit, formation energy -2.295 eV/atom

---

SmClO2
Space group P2_1/m (No. 11), 8 atoms in the conventional cell
Cell: a = 4.908 Å, b = 4.238 Å, c = 6.413 Å, β = 107.75 °
Sm ×2 at 0.8191 0.7500 0.1686; neighbours 7 O at 2.33–2.70 Å, 4 Cl at 2.77–3.65 Å
Cl ×2 at 0.2175 0.2500 0.4089; neighbours 4 Sm at 2.77–3.65 Å
O ×2 at 0.7591 0.2500 0.9570; neighbours 1 O at 1.49 Å, 4 Sm at 2.44–2.70 Å
O ×2 at 0.6128 0.2500 0.1292; neighbours 1 O at 1.49 Å, 3 Sm at 2.33–2.38 Å
Volume 63.5 Å³ per formula unit, formation energy -2.429 eV/atom